# Crystal structures (calculated, from a machine-learned potential, ±0.7 kcal/mol per atom)

Rb2HgAsF6
Space group Fm-3m (No. 225), 40 atoms in the conventional cell
Cell: a = 9.226 Å
Rb ×8 at 0.7500 0.7500 0.2500
Hg ×4 at 0.0000 0.5000 0.0000
As ×4 at 0.5000 0.5000 0.0000
F ×24 at 0.0000 0.5000 0.7066
Volume 196.3 Å³ per formula unit, formation energy -490 kcal/mol

---

AsI2F6
Space group C2/m (No. 12), 36 atoms in the conventional cell
Cell: a = 12.135 Å, b = 10.015 Å, c = 5.900 Å, β = 104.95 °
As ×4 at 0.1928 0.5000 0.4414
I ×8 at 0.0784 0.8379 0.8873
F ×8 at 0.8295 0.3778 0.3720
F ×8 at 0.2209 0.6212 0.2528
F ×4 at 0.0527 0.5000 0.2903
F ×4 at 0.6625 0.5000 0.4186
Volume 173.2 Å³ per formula unit, formation energy -364 kcal/mol

---

AsIF12
Space group Pa-3 (No. 205), 56 atoms in the conventional cell
Cell: a = 9.288 Å
As ×4 at 0.0000 0.0000 0.5000
I ×4 at 0.0000 0.0000 0.0000
F ×24 at 0.8833 0.6384 0.5624
F ×24 at 0.4406 0.6014 0.6437
Volume 200.3 Å³ per formula unit, formation energy -563 kcal/mol

---

AsI3F6
Space group P-1 (No. 2), 20 atoms in the conventional cell
Cell: a = 5.720 Å, b = 7.972 Å, c = 10.398 Å, α = 90.14 °, β = 102.93 °, γ = 101.17 °
As ×2 at 0.5498 0.7657 0.8051
I ×2 at 0.7740 0.7649 0.4596
I ×2 at 0.0962 0.6285 0.1714
I ×2 at 0.8145 0.8429 0.2139
F ×2 at 0.3172 0.6589 0.6823
F ×2 at 0.5290 0.9561 0.7279
F ×2 at 0.3481 0.8018 0.8964
F ×2 at 0.5796 0.5755 0.8809
F ×2 at 0.2392 0.2685 0.2845
F ×2 at 0.2095 0.1262 0.0736
Volume 226.4 Å³ per formula unit, formation energy -366 kcal/mol

---

As2Te2SI6O2F12
Space group P1 (No. 1), 100 atoms in the conventional cell
Cell: a = 13.127 Å, b = 13.757 Å, c = 13.967 Å, α = 84.15 °, β = 89.40 °, γ = 88.11 °
Te: neighbours 1 to 4 F at 1.86–2.14 Å, 0 to 1 O at 1.93–2.07 Å, 0 to 2 I at 2.65–2.78 Å
As: neighbours 1 to 3 F at 1.71–1.78 Å, 0 to 2 O at 1.74–1.87 Å
S: neighbours 1 to 2 I at 2.36–2.47 Å, 0 to 1 O at 1.47 Å
I: neighbours 0 to 1 S at 2.36–2.47 Å, 0 to 1 O at 1.84–2.06 Å, 0 to 1 Te at 2.65–2.78 Å, 0 to 1 I at 2.70–3.24 Å, 0 to 2 F at 1.90–2.08 Å
O: neighbours 0 to 2 I at 1.84–2.06 Å, 0 to 1 S at 1.47 Å, 0 to 1 As at 1.74–1.87 Å, 0 to 1 Te at 1.93–2.07 Å
F: neighbours 0 to 1 I at 1.90–2.08 Å, 0 to 1 As at 1.71–1.78 Å, 0 to 1 Te at 1.86–2.14 Å
Volume 626.9 Å³ per formula unit, formation energy -696 kcal/mol

---

As2Te2SI6O2F12
Space group P1 (No. 1), 100 atoms in the conventional cell
Cell: a = 13.303 Å, b = 13.639 Å, c = 13.693 Å, α = 94.53 °, β = 98.88 °, γ = 93.07 °
Te: neighbours 1 to 4 F at 1.87–2.16 Å, 0 to 1 O at 1.94–2.19 Å, 0 to 2 I at 2.65–3.00 Å
As: neighbours 2 to 3 F at 1.69–1.81 Å, 0 to 1 O at 1.75–1.86 Å
S: neighbours 1 to 3 I at 2.37–2.73 Å, 0 to 1 O at 1.47 Å
I: neighbours 0 to 1 S at 2.37–2.73 Å, 0 to 1 O at 1.88–2.03 Å, 0 to 1 Te at 2.65–3.00 Å, 0 to 1 I at 2.71–3.22 Å, 0 to 2 F at 1.89–2.22 Å
O: neighbours 0 to 2 I at 1.88–2.03 Å, 0 to 1 S at 1.47 Å, 0 to 1 As at 1.75–1.86 Å, 0 to 1 Te at 1.94–2.19 Å
F: neighbours 0 to 1 Te at 1.87–2.16 Å, 0 to 1 I at 1.89–2.22 Å, 0 to 1 As at 1.69–1.81 Å
Volume 610.4 Å³ per formula unit, formation energy -694 kcal/mol

---

AsSeI3F6
Space group P2_1/c (No. 14), 44 atoms in the conventional cell
Cell: a = 8.457 Å, b = 9.890 Å, c = 12.306 Å, β = 97.26 °
As ×4 at 0.2072 0.2847 0.0692
Se ×4 at 0.8226 0.2017 0.2893
I ×4 at 0.2097 0.5731 0.8051
I ×4 at 0.2419 0.9601 0.8676
I ×4 at 0.4293 0.8039 0.6219
F ×4 at 0.8488 0.7416 0.3059
F ×4 at 0.2783 0.3775 0.5533
F ×4 at 0.6069 0.8318 0.3714
F ×4 at 0.2617 0.3260 0.9408
F ×4 at 0.9765 0.7638 0.9950
F ×4 at 0.8603 0.9473 0.4186
Volume 255.3 Å³ per formula unit, formation energy -374 kcal/mol

---

AsSe6IF6
Space group P2/c (No. 13), 28 atoms in the conventional cell
Cell: a = 9.016 Å, b = 6.906 Å, c = 11.550 Å, β = 120.79 °
As ×2 at 0.0000 0.0000 0.5000
Se ×4 at 0.3263 0.2536 0.8853
Se ×4 at 0.4447 0.7626 0.8865
Se ×4 at 0.2297 0.5746 0.8806
I ×2 at 0.5000 0.7253 0.2500
F ×4 at 0.0722 0.9132 0.8979
F ×4 at 0.2024 0.0952 0.1083
F ×4 at 0.9419 0.2141 0.9102
Volume 308.9 Å³ per formula unit, formation energy -379 kcal/mol

# Crystal structure (±0.03 eV per atom)

### AsTeI3F6
Space group P2_1/c (No. 14), 44 atoms in the conventional cell
Cell: a = 8.140 Å, b = 10.468 Å, c = 12.579 Å, β = 101.44 °
Te ×4 at 0.8351 0.3333 0.3115; neighbours 3 I at 2.66 Å
As ×4 at 0.8132 0.7291 0.4168; neighbours 6 F at 1.71–1.73 Å
I ×4 at 0.5707 0.1541 0.9081; neighbours 1 Te at 2.68 Å
I ×4 at 0.7809 0.0918 0.2460; neighbours 1 Te at 2.67 Å
I ×4 at 0.2850 0.9627 0.3696; neighbours 1 Te at 2.66 Å
F ×4 at 0.1343 0.2179 0.7024; neighbours 1 As at 1.73 Å
F ×4 at 0.7243 0.8744 0.4341; neighbours 1 As at 1.72 Å
F ×4 at 0.9041 0.5824 0.4012; neighbours 1 As at 1.73 Å
F ×4 at 0.6246 0.6738 0.3474; neighbours 1 As at 1.71 Å
F ×4 at 0.9949 0.2170 0.5124; neighbours 1 As at 1.73 Å
F ×4 at 0.2321 0.3244 0.4621; neighbours 1 As at 1.73 Å
Volume 262.6 Å³ per formula unit, formation energy -16.96 eV per formula unit